## Crystal structures (computed, ±5 kJ/mol per atom)

Na5CaAl5FeSi12O36
Space group P1 (No. 1), 60 atoms in the conventional cell
Cell: a = 6.377 Å, b = 6.384 Å, c = 15.564 Å, α = 100.94 °, β = 100.42 °, γ = 95.38 °
Na ×1 at 0.3029 0.6299 0.3319; neighbours 8 O at 2.34–2.78 Å
Na ×1 at 0.6943 0.8666 0.1643; neighbours 8 O at 2.34–2.76 Å
Na ×1 at 0.2994 0.2990 0.9999; neighbours 8 O at 2.37–2.75 Å
Na ×1 at 0.7024 0.5304 0.8356; neighbours 8 O at 2.34–2.76 Å
Na ×1 at 0.2982 0.9700 0.6677; neighbours 8 O at 2.32–2.77 Å
Ca ×1 at 0.6994 0.1995 0.5001; neighbours 8 O at 2.33–2.65 Å
Al ×1 at 0.9048 0.2421 0.3285; neighbours 6 O at 1.88–1.97 Å
Al ×1 at 0.0908 0.2599 0.1644; neighbours 6 O at 1.85–2.01 Å
Al ×1 at 0.9043 0.9042 1.0000; neighbours 6 O at 1.85–2.00 Å
Al ×1 at 0.0956 0.9267 0.8356; neighbours 6 O at 1.85–2.01 Å
Al ×1 at 0.9150 0.5770 0.6715; neighbours 6 O at 1.88–1.97 Å
Fe ×1 at 0.1056 0.6032 0.4993; neighbours 6 O at 1.98–2.16 Å
Si ×1 at 0.3769 0.1265 0.3236; neighbours 4 O at 1.60–1.66 Å
Si ×1 at 0.8028 0.7256 0.3355; neighbours 4 O at 1.59–1.65 Å
Si ×1 at 0.1928 0.7739 0.1579; neighbours 4 O at 1.59–1.64 Å
Si ×1 at 0.6104 0.3726 0.1728; neighbours 4 O at 1.59–1.64 Å
Si ×1 at 0.3832 0.7940 0.9924; neighbours 4 O at 1.59–1.64 Å
Si ×1 at 0.8018 0.3908 0.0076; neighbours 4 O at 1.59–1.64 Å
Si ×1 at 0.2001 0.4379 0.8272; neighbours 4 O at 1.59–1.64 Å
Si ×1 at 0.6162 0.0354 0.8421; neighbours 4 O at 1.59–1.64 Å
Si ×1 at 0.3903 0.4674 0.6643; neighbours 4 O at 1.59–1.65 Å
Si ×1 at 0.8042 0.0544 0.6766; neighbours 4 O at 1.60–1.66 Å
Si ×1 at 0.1950 0.1209 0.4935; neighbours 4 O at 1.57–1.66 Å
Si ×1 at 0.6287 0.7035 0.5069; neighbours 4 O at 1.57–1.65 Å
O ×1 at 0.6757 0.7922 0.4182; neighbours 2 Si at 1.65 Å, 1 Na at 2.53 Å, 1 Ca at 2.65 Å
O ×1 at 0.6203 0.2432 0.3486; neighbours 1 Si at 1.60 Å, 1 Al at 1.90 Å, 1 Ca at 2.40 Å
O ×1 at 0.1823 0.2575 0.2898; neighbours 1 Si at 1.63 Å, 2 Al at 1.94–1.97 Å, 1 Na at 2.36 Å
O ×1 at 0.9602 0.5540 0.3607; neighbours 1 Si at 1.61 Å, 1 Al at 1.94 Å, 1 Fe at 2.14 Å, 1 Na at 2.34 Å
O ×1 at 0.8949 0.9417 0.3105; neighbours 1 Si at 1.59 Å, 1 Al at 1.88 Å, 1 Na at 2.34 Å
O ×1 at 0.3548 0.9036 0.2510; neighbours 2 Si at 1.62–1.64 Å, 2 Na at 2.37–2.76 Å
O ×1 at 0.6229 0.5934 0.2473; neighbours 2 Si at 1.63–1.65 Å, 2 Na at 2.42–2.63 Å
O ×1 at 0.0950 0.5549 0.1787; neighbours 1 Si at 1.59 Å, 1 Al at 1.85 Å, 1 Na at 2.45 Å
O ×1 at 0.0308 0.9402 0.1251; neighbours 1 Si at 1.64 Å, 2 Al at 1.93–2.00 Å, 1 Na at 2.36 Å
O ×1 at 0.8087 0.2414 0.2047; neighbours 1 Si at 1.64 Å, 2 Al at 1.91–2.01 Å, 1 Na at 2.36 Å
O ×1 at 0.3723 0.2477 0.1502; neighbours 1 Si at 1.59 Å, 1 Al at 1.85 Å, 1 Na at 2.39 Å
O ×1 at 0.3443 0.7247 0.0848; neighbours 2 Si at 1.63 Å, 2 Na at 2.35–2.75 Å
O ×1 at 0.6514 0.4441 0.0810; neighbours 2 Si at 1.63 Å, 2 Na at 2.37–2.73 Å
O ×1 at 0.6227 0.9151 0.0141; neighbours 1 Si at 1.59 Å, 1 Al at 1.85 Å, 1 Na at 2.38 Å
O ×1 at 0.1841 0.9238 0.9600; neighbours 1 Si at 1.64 Å, 2 Al at 1.92–1.99 Å, 1 Na at 2.37 Å
O ×1 at 0.9640 0.2243 0.0401; neighbours 1 Si at 1.64 Å, 2 Al at 1.92–2.00 Å, 1 Na at 2.37 Å
O ×1 at 0.9010 0.6086 0.9859; neighbours 1 Si at 1.59 Å, 1 Al at 1.86 Å, 1 Na at 2.39 Å
O ×1 at 0.3632 0.5704 0.9190; neighbours 2 Si at 1.63 Å, 2 Na at 2.37–2.73 Å
O ×1 at 0.6400 0.2597 0.9152; neighbours 2 Si at 1.63 Å, 2 Na at 2.36–2.74 Å
O ×1 at 0.0977 0.2224 0.8498; neighbours 1 Si at 1.59 Å, 1 Al at 1.86 Å, 1 Na at 2.39 Å
O ×1 at 0.0370 0.6042 0.7954; neighbours 1 Si at 1.64 Å, 2 Al at 1.91–2.01 Å, 1 Na at 2.36 Å
O ×1 at 0.8154 0.9061 0.8749; neighbours 1 Si at 1.64 Å, 2 Al at 1.93–1.99 Å, 1 Na at 2.37 Å
O ×1 at 0.3765 0.9167 0.8215; neighbours 1 Si at 1.59 Å, 1 Al at 1.85 Å, 1 Na at 2.45 Å
O ×1 at 0.3469 0.3762 0.7527; neighbours 2 Si at 1.63–1.65 Å, 2 Na at 2.41–2.64 Å
O ×1 at 0.6530 0.1043 0.7490; neighbours 2 Si at 1.62–1.64 Å, 2 Na at 2.38–2.76 Å
O ×1 at 0.6319 0.5844 0.6889; neighbours 1 Si at 1.59 Å, 1 Al at 1.88 Å, 1 Na at 2.34 Å
O ×1 at 0.1943 0.6009 0.6398; neighbours 1 Si at 1.61 Å, 1 Al at 1.93 Å, 1 Fe at 2.16 Å, 1 Na at 2.32 Å
O ×1 at 0.9682 0.8930 0.7104; neighbours 1 Si at 1.62 Å, 2 Al at 1.93–1.97 Å, 1 Na at 2.36 Å
O ×1 at 0.8953 0.2726 0.6515; neighbours 1 Si at 1.60 Å, 1 Al at 1.90 Å, 1 Ca at 2.40 Å
O ×1 at 0.3741 0.2585 0.5814; neighbours 2 Si at 1.65 Å, 1 Na at 2.54 Å, 1 Ca at 2.64 Å
O ×1 at 0.6421 0.9262 0.5820; neighbours 2 Si at 1.64 Å, 1 Ca at 2.39 Å, 1 Na at 2.77 Å
O ×1 at 0.0904 0.9229 0.5243; neighbours 1 Si at 1.57 Å, 1 Fe at 2.02 Å, 1 Na at 2.33 Å
O ×1 at 0.0204 0.2621 0.4521; neighbours 1 Si at 1.62 Å, 1 Al at 1.91 Å, 1 Fe at 2.15 Å, 1 Ca at 2.33 Å
O ×1 at 0.8116 0.5688 0.5469; neighbours 1 Si at 1.62 Å, 1 Al at 1.92 Å, 1 Fe at 2.14 Å, 1 Ca at 2.33 Å
O ×1 at 0.3983 0.5698 0.4773; neighbours 1 Si at 1.57 Å, 1 Fe at 1.98 Å, 1 Na at 2.35 Å
O ×1 at 0.3435 0.0592 0.4183; neighbours 2 Si at 1.65 Å, 1 Ca at 2.39 Å, 1 Na at 2.78 Å
Volume 606.4 Å³ per formula unit, formation energy -18109 kJ/mol

NaCaAlFeSi4O12
Space group C2 (No. 5), 120 atoms in the conventional cell
Cell: a = 9.566 Å, b = 8.744 Å, c = 15.711 Å, β = 106.50 °
Na ×4 at 0.9955 0.2968 0.1631; neighbours 8 O at 2.30–2.85 Å
Na ×2 at 0.5000 0.1965 0.0000; neighbours 8 O at 2.32–2.79 Å
Ca ×4 at 0.0052 0.6989 0.6696; neighbours 8 O at 2.30–2.71 Å
Ca ×2 at 0.0000 0.3053 0.5000; neighbours 8 O at 2.28–2.64 Å
Al ×4 at 0.4936 0.4052 0.1606; neighbours 6 O at 1.90–2.00 Å
Al ×2 at 0.0000 0.0940 0.0000; neighbours 6 O at 1.87–2.05 Å
Fe ×4 at 0.0059 0.0987 0.6725; neighbours 6 O at 2.00–2.16 Å
Fe ×2 at 0.5000 0.4117 0.5000; neighbours 6 O at 2.04–2.12 Å
Si ×4 at 0.2839 0.0900 0.1547; neighbours 4 O at 1.61–1.66 Å
Si ×4 at 0.7032 0.0944 0.1686; neighbours 4 O at 1.60–1.66 Å
Si ×4 at 0.2919 0.9025 0.9917; neighbours 4 O at 1.60–1.64 Å
Si ×4 at 0.7935 0.4087 0.6653; neighbours 4 O at 1.58–1.67 Å
Si ×4 at 0.2216 0.4122 0.6767; neighbours 4 O at 1.57–1.68 Å
Si ×4 at 0.2865 0.0940 0.4957; neighbours 4 O at 1.58–1.68 Å
O ×4 at 0.6418 0.0282 0.2503; neighbours 2 Si at 1.66 Å, 1 Ca at 2.61 Å, 1 Na at 2.62 Å
O ×4 at 0.3606 0.2540 0.1782; neighbours 1 Si at 1.61 Å, 1 Al at 1.91 Å, 1 Ca at 2.42 Å
O ×4 at 0.1064 0.0719 0.1227; neighbours 1 Si at 1.64 Å, 2 Al at 1.92–2.00 Å, 1 Na at 2.40 Å
O ×4 at 0.3778 0.5712 0.1926; neighbours 1 Si at 1.62 Å, 1 Al at 1.98 Å, 1 Fe at 2.11 Å, 1 Na at 2.38 Å
O ×4 at 0.6313 0.2597 0.1437; neighbours 1 Si at 1.60 Å, 1 Al at 1.90 Å, 1 Na at 2.32 Å
O ×4 at 0.3500 0.0009 0.0841; neighbours 2 Si at 1.62–1.64 Å, 2 Na at 2.38–2.79 Å
O ×4 at 0.1388 0.4841 0.0808; neighbours 2 Si at 1.64–1.65 Å, 2 Na at 2.42–2.69 Å
O ×4 at 0.8606 0.2352 0.0125; neighbours 1 Si at 1.60 Å, 1 Al at 1.87 Å, 1 Na at 2.41 Å
O ×4 at 0.1136 0.9222 0.9610; neighbours 1 Si at 1.64 Å, 2 Al at 1.90–2.05 Å, 1 Na at 2.41 Å
O ×4 at 0.1553 0.4973 0.7499; neighbours 2 Si at 1.64–1.66 Å, 1 Ca at 2.39 Å, 1 Na at 2.85 Å
O ×4 at 0.8613 0.2463 0.6952; neighbours 1 Si at 1.58 Å, 1 Fe at 2.00 Å, 1 Na at 2.30 Å
O ×4 at 0.6192 0.4140 0.6365; neighbours 1 Si at 1.60 Å, 2 Fe at 2.11 Å, 1 Ca at 2.31 Å
O ×4 at 0.3968 0.4116 0.7170; neighbours 1 Si at 1.61 Å, 1 Al at 1.91 Å, 1 Fe at 2.16 Å, 1 Ca at 2.35 Å
O ×4 at 0.1497 0.2525 0.6449; neighbours 1 Si at 1.57 Å, 1 Fe at 2.06 Å, 1 Ca at 2.36 Å
O ×4 at 0.8547 0.4783 0.5833; neighbours 2 Si at 1.67 Å, 2 Ca at 2.55–2.64 Å
O ×4 at 0.1567 0.5208 0.5859; neighbours 2 Si at 1.66–1.68 Å, 2 Ca at 2.54–2.71 Å
O ×4 at 0.8636 0.7521 0.5281; neighbours 1 Si at 1.58 Å, 1 Fe at 2.04 Å, 1 Ca at 2.30 Å
O ×4 at 0.1137 0.0945 0.4656; neighbours 1 Si at 1.59 Å, 2 Fe at 2.09–2.15 Å, 1 Ca at 2.28 Å
Volume 210.0 Å³ per formula unit, formation energy -5901 kJ/mol

CaAlFe3O7
Space group P-1 (No. 2), 96 atoms in the conventional cell
Cell: a = 10.333 Å, b = 10.533 Å, c = 11.797 Å, α = 94.12 °, β = 111.13 °, γ = 110.33 °
Ca ×2 at 0.0474 0.4002 0.0844; neighbours 6 O at 2.24–2.36 Å
Ca ×2 at 0.5940 0.1552 0.1690; neighbours 7 O at 2.29–2.86 Å
Ca ×2 at 0.0340 0.8908 0.0808; neighbours 6 O at 2.23–2.35 Å
Ca ×2 at 0.5758 0.6786 0.1685; neighbours 7 O at 2.28–2.91 Å
Al ×2 at 0.2539 0.0251 0.9211; neighbours 4 O at 1.73–1.75 Å
Al ×2 at 0.3311 0.8095 0.0744; neighbours 4 O at 1.74–1.76 Å
Al ×2 at 0.7435 0.4825 0.0826; neighbours 4 O at 1.75–1.80 Å
Al ×2 at 0.3404 0.3140 0.0865; neighbours 4 O at 1.74–1.80 Å
Fe ×2 at 0.6738 0.4616 0.3468; neighbours 6 O at 1.99–2.06 Å
Fe ×2 at 0.1262 0.6792 0.2295; neighbours 6 O at 1.90–2.14 Å
Fe ×2 at 0.8742 0.0205 0.3665; neighbours 4 O at 1.81–1.91 Å
Fe ×2 at 0.5085 0.0889 0.6361; neighbours 4 O at 1.81–1.91 Å
Fe ×2 at 0.9994 0.4079 0.3716; neighbours 4 O at 1.80–1.95 Å
Fe ×2 at 0.0717 0.2875 0.6457; neighbours 6 O at 1.91–2.16 Å
Fe ×2 at 0.4251 0.2133 0.3535; neighbours 6 O at 1.91–2.17 Å
Fe ×2 at 0.1032 0.1868 0.2298; neighbours 6 O at 1.90–2.14 Å
Fe ×2 at 0.2599 0.2565 0.5140; neighbours 6 O at 1.97–2.07 Å
Fe ×2 at 0.8124 0.0312 0.6261; neighbours 6 O at 1.95–2.05 Å
Fe ×2 at 0.7455 0.2491 0.4860; neighbours 6 O at 1.98–2.06 Å
Fe ×2 at 0.3732 0.5287 0.3729; neighbours 4 O at 1.80–1.95 Å
O ×2 at 0.3722 0.4741 0.0454; neighbours 2 Al at 1.74–1.76 Å, 1 Ca at 2.32 Å
O ×2 at 0.1694 0.2583 0.1027; neighbours 1 Al at 1.74 Å, 1 Fe at 1.96 Å, 2 Ca at 2.24–2.35 Å
O ×2 at 0.2421 0.5700 0.2491; neighbours 2 Fe at 1.80–1.90 Å, 1 Ca at 2.28 Å
O ×2 at 0.1891 0.1739 0.6377; neighbours 3 Fe at 1.91–2.00 Å, 1 Ca at 2.53 Å
O ×2 at 0.3102 0.3325 0.3756; neighbours 4 Fe at 1.95–2.14 Å
O ×2 at 0.7958 0.3432 0.3593; neighbours 3 Fe at 1.92–2.04 Å, 1 Ca at 2.54 Å
O ×2 at 0.6215 0.3674 0.4810; neighbours 4 Fe at 1.95–2.06 Å
O ×2 at 0.6973 0.1560 0.6223; neighbours 4 Fe at 1.90–2.11 Å
O ×2 at 0.1402 0.3775 0.5184; neighbours 4 Fe at 1.95–2.07 Å
O ×2 at 0.7459 0.0351 0.2211; neighbours 1 Al at 1.75 Å, 1 Fe at 1.81 Å, 1 Ca at 2.29 Å
O ×2 at 0.3254 0.2047 0.9602; neighbours 2 Al at 1.73 Å, 1 Ca at 2.32 Å
O ×2 at 0.0653 0.6054 0.3754; neighbours 4 Fe at 1.94–2.14 Å
O ×2 at 0.3715 0.1324 0.5022; neighbours 4 Fe at 1.91–2.17 Å
O ×2 at 0.5510 0.1040 0.3612; neighbours 3 Fe at 1.91–2.00 Å, 1 Ca at 2.52 Å
O ×2 at 0.0685 0.4559 0.9001; neighbours 1 Al at 1.75 Å, 1 Fe at 1.97 Å, 2 Ca at 2.27–2.36 Å
O ×2 at 0.4838 0.3074 0.2259; neighbours 1 Al at 1.80 Å, 2 Fe at 1.99–2.02 Å, 1 Ca at 2.45 Å
O ×2 at 0.3708 0.9701 0.0347; neighbours 2 Al at 1.74 Å, 2 Ca at 2.33–2.86 Å
O ×2 at 0.8693 0.1315 0.4985; neighbours 4 Fe at 1.91–2.16 Å
O ×2 at 0.9315 0.0437 0.0928; neighbours 1 Al at 1.74 Å, 1 Fe at 1.94 Å, 2 Ca at 2.23–2.31 Å
O ×2 at 0.2320 0.0683 0.2505; neighbours 3 Fe at 1.91–2.09 Å, 1 Ca at 2.35 Å
O ×2 at 0.0066 0.3070 0.2463; neighbours 2 Fe at 1.80–1.90 Å, 1 Ca at 2.31 Å
O ×2 at 0.4364 0.4140 0.6405; neighbours 3 Fe at 1.92–2.04 Å, 1 Ca at 2.55 Å
O ×2 at 0.0189 0.8060 0.2520; neighbours 3 Fe at 1.91–2.07 Å, 1 Ca at 2.30 Å
O ×2 at 0.0756 0.0953 0.3778; neighbours 4 Fe at 1.90–2.11 Å
O ×2 at 0.2585 0.4443 0.7754; neighbours 1 Al at 1.80 Å, 2 Fe at 2.00–2.02 Å, 1 Ca at 2.43 Å
O ×2 at 0.6659 0.3009 0.0426; neighbours 2 Al at 1.75 Å, 2 Ca at 2.34–2.91 Å
O ×2 at 0.5270 0.1773 0.7822; neighbours 1 Al at 1.75 Å, 1 Fe at 1.81 Å, 1 Ca at 2.28 Å
O ×2 at 0.1607 0.7523 0.0908; neighbours 1 Al at 1.74 Å, 1 Fe at 1.95 Å, 2 Ca at 2.26–2.32 Å
Volume 136.8 Å³ per formula unit, formation energy -2737 kJ/mol

Ca6Al2Fe4O15
Space group P1 (No. 1), 108 atoms in the conventional cell
Cell: a = 5.356 Å, b = 15.503 Å, c = 16.746 Å, α = 68.90 °, β = 90.00 °, γ = 90.00 °
Ca: neighbours 8 O at 2.30–2.99 Å
Al: neighbours 4 O at 1.74–1.81 Å
Fe: neighbours 4 to 6 O at 1.83–2.17 Å
O: neighbours 0 to 2 Fe at 1.83–2.17 Å, 2 to 4 Ca at 2.30–2.99 Å, 0 to 2 Al at 1.74–1.81 Å
Volume 324.3 Å³ per formula unit, formation energy -7266 kJ/mol

Ca2AlFeO5
Space group Pnma (No. 62), 36 atoms in the conventional cell
Cell: a = 5.209 Å, b = 14.958 Å, c = 5.327 Å
Ca ×8 at 0.0068 0.8952 0.4817; neighbours 9 O at 2.31–3.05 Å
Al ×4 at 0.5000 0.0000 0.5000; neighbours 6 O at 1.87–2.04 Å
Fe ×4 at 0.5557 0.7500 0.5635; neighbours 4 O at 1.85–1.91 Å
O ×4 at 0.9202 0.7500 0.6054; neighbours 2 Fe at 1.90 Å, 2 Ca at 2.31 Å
O ×8 at 0.2491 0.0088 0.2509; neighbours 2 Al at 1.87 Å, 4 Ca at 2.40–2.49 Å
O ×8 at 0.4891 0.8648 0.4521; neighbours 1 Fe at 1.85 Å, 1 Al at 2.04 Å, 4 Ca at 2.36–3.05 Å
Volume 103.7 Å³ per formula unit, formation energy -2553 kJ/mol

CaTb4Al2Fe2O12
Space group P1 (No. 1), 21 atoms in the conventional cell
Cell: a = 5.724 Å, b = 5.986 Å, c = 7.234 Å, α = 89.45 °, β = 88.83 °, γ = 83.12 °
Ca ×1 at 0.8902 0.7956 0.1549; neighbours 6 O at 2.14–2.49 Å
Tb ×1 at 0.4844 0.4325 0.7487; neighbours 8 O at 2.32–2.76 Å
Tb ×1 at 0.0493 0.9395 0.7457; neighbours 6 O at 2.24–2.46 Å
Tb ×1 at 0.4582 0.5792 0.2486; neighbours 8 O at 2.23–2.63 Å
Tb ×1 at 0.1571 0.1263 0.3012; neighbours 7 O at 2.14–2.53 Å
Al ×1 at 0.9702 0.5134 0.5105; neighbours 6 O at 1.86–2.01 Å
Al ×1 at 0.4886 0.0040 0.9851; neighbours 6 O at 1.84–2.09 Å
Fe ×1 at 0.9615 0.3945 0.9651; neighbours 5 O at 1.97–2.33 Å
Fe ×1 at 0.6147 0.9871 0.5221; neighbours 4 O at 1.95–2.13 Å
O ×1 at 0.4090 0.0508 0.7388; neighbours 1 Al at 1.86 Å, 1 Fe at 1.95 Å, 2 Tb at 2.24–2.38 Å
O ×1 at 0.0804 0.5573 0.7513; neighbours 1 Al at 1.90 Å, 1 Fe at 1.97 Å, 2 Tb at 2.27–2.34 Å
O ×1 at 0.5428 0.9609 0.2537; neighbours 1 Al at 1.98 Å, 1 Fe at 2.00 Å, 1 Ca at 2.22 Å, 2 Tb at 2.33–2.39 Å
O ×1 at 0.8956 0.4409 0.2494; neighbours 1 Al at 2.01 Å, 1 Fe at 2.10 Å, 1 Ca at 2.22 Å, 2 Tb at 2.29–2.54 Å
O ×1 at 0.7755 0.1213 0.9466; neighbours 1 Al at 1.88 Å, 1 Fe at 2.06 Å, 2 Tb at 2.30–2.76 Å, 1 Ca at 2.49 Å
O ×1 at 0.6633 0.6526 0.5366; neighbours 1 Al at 1.86 Å, 1 Fe at 1.99 Å, 2 Tb at 2.32–2.48 Å
O ×1 at 0.0944 0.7896 0.4295; neighbours 1 Al at 1.96 Å, 3 Tb at 2.28–2.63 Å, 1 Ca at 2.32 Å
O ×1 at 0.3219 0.3074 0.0452; neighbours 1 Al at 2.00 Å, 1 Fe at 2.16 Å, 3 Tb at 2.37–2.47 Å
O ×1 at 0.2183 0.8752 0.0404; neighbours 1 Al at 1.84 Å, 1 Ca at 2.14 Å, 3 Tb at 2.37–2.60 Å
O ×1 at 0.2995 0.3716 0.4638; neighbours 1 Al at 2.00 Å, 3 Tb at 2.14–2.39 Å
O ×1 at 0.8640 0.2168 0.5647; neighbours 1 Al at 1.98 Å, 1 Fe at 2.13 Å, 3 Tb at 2.28–2.72 Å
O ×1 at 0.6363 0.6692 0.9586; neighbours 1 Al at 2.09 Å, 1 Ca at 2.25 Å, 1 Fe at 2.33 Å, 2 Tb at 2.34–2.40 Å
Volume 246.0 Å³ per formula unit, formation energy -6217 kJ/mol

CaAlGa
Space group C2/m (No. 12), 12 atoms in the conventional cell
Cell: a = 10.605 Å, b = 4.494 Å, c = 7.371 Å, β = 132.31 °
Ca ×4 at 0.5495 0.0000 0.8027; neighbours 6 Ga at 3.10–3.42 Å, 6 Al at 3.14–3.35 Å, 4 Ca at 3.70–3.87 Å
Al ×4 at 0.6627 0.5000 0.5976; neighbours 3 Ga at 2.64–2.80 Å, 1 Al at 2.70 Å, 6 Ca at 3.14–3.35 Å
Ga ×4 at 0.8391 0.0000 0.7842; neighbours 3 Al at 2.64–2.80 Å, 1 Ga at 2.67 Å, 6 Ca at 3.10–3.42 Å
Volume 64.9 Å³ per formula unit, formation energy -123 kJ/mol

CaAl2Ga2
Space group I4/mmm (No. 139), 10 atoms in the conventional cell
Cell: a = 4.255 Å, c = 10.962 Å
Ca ×2 at 0.0000 0.0000 0.0000; neighbours 8 Ga at 3.25 Å, 8 Al at 3.47 Å, 4 Ca at 4.26 Å
Al ×4 at 0.0000 0.5000 0.2500; neighbours 4 Ga at 2.61 Å, 4 Al at 3.01 Å, 4 Ca at 3.47 Å
Ga ×4 at 0.0000 0.0000 0.3873; neighbours 1 Ga at 2.47 Å, 4 Al at 2.61 Å, 4 Ca at 3.25 Å
Volume 99.3 Å³ per formula unit, formation energy -172 kJ/mol
Same arrangement of atoms: CaMn2Ge2, KIn2Ga2, SmCr2Si2, YbCu2Ge2